## Crystal structure (computed, machine-learned potential, ±5 kJ/mol per atom)

### Nd13Cd58
Space group P6_3/mmc (No. 194), 142 atoms in the conventional cell
Cell: a = 15.627 Å, c = 15.296 Å
Nd ×12 at 0.4121 0.2061 0.5515
Nd ×6 at 0.8724 0.7448 0.2500
Nd ×6 at 0.0874 0.5437 0.7500
Nd ×2 at 0.0000 0.0000 0.0000
Cd ×12 at 0.9056 0.0944 0.6564
Cd ×12 at 0.0000 0.1986 0.0000
Cd ×24 at 0.6357 0.9648 0.6020
Cd ×12 at 0.6007 0.3993 0.0520
Cd ×12 at 0.5612 0.1223 0.6459
Cd ×6 at 0.7320 0.2680 0.7500
Cd ×12 at 0.5305 0.7653 0.8416
Cd ×12 at 0.9175 0.6397 0.7500
Cd ×4 at 0.6667 0.3333 0.5962
Cd ×2 at 0.3333 0.6667 0.7500
Cd ×6 at 0.5000 0.0000 0.5000
Cd ×2 at 0.0000 0.0000 0.2500
Volume 1617.6 Å³ per formula unit, formation energy -1962 kJ/mol